Relaxed crystal structures (calculated, from a machine-learned potential, ±0.03 eV/atom)

### Na3Mg3YS6O24
Space group P1 (No. 1), 111 atoms in the conventional cell
Cell: a = 8.702 Å, b = 8.710 Å, c = 22.156 Å, α = 89.96 °, β = 89.75 °, γ = 60.07 °
Na: neighbours 6 to 8 O at 2.27–2.91 Å
Y: neighbours 6 O at 2.16–2.26 Å
Mg: neighbours 6 O at 1.95–2.23 Å
S: neighbours 4 O at 1.44–1.50 Å
O: neighbours 1 S at 1.44–1.50 Å, 0 to 1 Mg at 1.95–2.23 Å, 0 to 3 Na at 2.27–2.91 Å, 0 to 1 Y at 2.16–2.26 Å
Volume 485.1 Å³ per formula unit, formation energy -2.246 eV/atom

---

### Na2Mg3ZrS6O24
Space group P3 (No. 143), 108 atoms in the conventional cell
Cell: a = 8.613 Å, c = 22.034 Å
Na ×1 at 0.3333 0.6667 0.5076; neighbours 6 O at 2.34–2.63 Å
Na ×1 at 0.3333 0.6667 0.0059; neighbours 6 O at 2.35–2.54 Å
Na ×1 at 0.0000 0.0000 0.8283; neighbours 6 O at 2.35–2.52 Å
Na ×1 at 0.0000 0.0000 0.3374; neighbours 6 O at 2.39–2.52 Å
Na ×1 at 0.6667 0.3333 0.1757; neighbours 6 O at 2.31–2.65 Å
Na ×1 at 0.6667 0.3333 0.6606; neighbours 6 O at 2.34–2.56 Å
Mg ×1 at 0.3333 0.6667 0.6422; neighbours 6 O at 2.01–2.07 Å
Mg ×1 at 0.3333 0.6667 0.1503; neighbours 6 O at 2.00–2.12 Å
Mg ×1 at 0.0000 0.0000 0.6799; neighbours 6 O at 1.97–2.19 Å
Mg ×1 at 0.0000 0.0000 0.1902; neighbours 6 O at 2.04 Å
Mg ×1 at 0.0000 0.0000 0.9806; neighbours 6 O at 2.01–2.10 Å
Mg ×1 at 0.0000 0.0000 0.4851; neighbours 6 O at 1.99–2.12 Å
Mg ×1 at 0.6667 0.3333 0.5223; neighbours 6 O at 2.04 Å
Mg ×1 at 0.6667 0.3333 0.3165; neighbours 6 O at 1.99–2.11 Å
Mg ×1 at 0.6667 0.3333 0.8082; neighbours 6 O at 2.02–2.07 Å
Zr ×1 at 0.3333 0.6667 0.3569; neighbours 6 O at 2.04–2.07 Å
Zr ×1 at 0.3333 0.6667 0.8494; neighbours 6 O at 1.98–2.17 Å
Zr ×1 at 0.6667 0.3333 0.0244; neighbours 6 O at 2.04–2.07 Å
S ×3 at 0.6308 0.6648 0.2481; neighbours 4 O at 1.46–1.49 Å
S ×3 at 0.6339 0.9653 0.7468; neighbours 4 O at 1.43–1.54 Å
S ×3 at 0.2971 0.0014 0.5840; neighbours 4 O at 1.46 Å
S ×3 at 0.2833 0.2938 0.0835; neighbours 4 O at 1.44–1.53 Å
S ×3 at 0.9580 0.3277 0.9148; neighbours 4 O at 1.44–1.49 Å
S ×3 at 0.9516 0.6288 0.4171; neighbours 4 O at 1.44–1.53 Å
O ×3 at 0.5315 0.6713 0.3026; neighbours 1 S at 1.49 Å, 1 Zr at 2.07 Å
O ×3 at 0.5380 0.8617 0.8050; neighbours 1 S at 1.54 Å, 1 Zr at 1.98 Å
O ×3 at 0.1331 0.6583 0.6962; neighbours 1 S at 1.43 Å, 1 Mg at 2.07 Å
O ×3 at 0.1221 0.4714 0.1937; neighbours 1 S at 1.46 Å, 1 Mg at 2.00 Å
O ×3 at 0.2085 0.0100 0.6396; neighbours 1 S at 1.47 Å, 1 Mg at 1.97 Å
O ×3 at 0.2021 0.1891 0.1371; neighbours 1 S at 1.44 Å, 1 Mg at 2.05 Å
O ×3 at 0.7935 0.9866 0.0274; neighbours 1 S at 1.45 Å, 1 Mg at 2.01 Å
O ×3 at 0.7932 0.8067 0.5299; neighbours 1 S at 1.46 Å, 1 Mg at 1.99 Å
O ×3 at 0.8675 0.3401 0.9707; neighbours 1 S at 1.49 Å, 1 Zr at 2.07 Å
O ×3 at 0.8712 0.5225 0.4705; neighbours 1 S at 1.44 Å, 1 Mg at 2.05 Å
O ×3 at 0.4587 0.3200 0.3610; neighbours 1 S at 1.45 Å, 1 Mg at 1.99 Å
O ×3 at 0.4662 0.1389 0.8616; neighbours 1 S at 1.44 Å, 1 Mg at 2.07 Å
O ×3 at 0.3445 0.4850 0.4136; neighbours 1 S at 1.53 Å, 1 Zr at 2.04 Å, 1 Na at 2.63 Å
O ×3 at 0.3517 0.8607 0.9164; neighbours 1 S at 1.49 Å, 1 Zr at 2.17 Å, 1 Na at 2.54 Å
O ×3 at 0.3204 0.8435 0.5860; neighbours 1 S at 1.47 Å, 1 Mg at 2.01 Å, 1 Na at 2.34 Å
O ×3 at 0.3054 0.4725 0.0858; neighbours 1 S at 1.45 Å, 1 Mg at 2.12 Å, 1 Na at 2.35 Å
O ×3 at 0.0220 0.8301 0.7490; neighbours 1 S at 1.45 Å, 1 Mg at 2.19 Å, 1 Na at 2.35 Å
O ×3 at 0.0258 0.1959 0.2486; neighbours 1 S at 1.46 Å, 1 Mg at 2.04 Å, 1 Na at 2.52 Å
O ×3 at 0.9757 0.1692 0.9176; neighbours 1 S at 1.45 Å, 1 Mg at 2.10 Å, 1 Na at 2.52 Å
O ×3 at 0.9720 0.8066 0.4198; neighbours 1 S at 1.45 Å, 1 Mg at 2.12 Å, 1 Na at 2.39 Å
O ×3 at 0.6809 0.1525 0.0806; neighbours 1 S at 1.53 Å, 1 Zr at 2.04 Å, 1 Na at 2.65 Å
O ×3 at 0.6901 0.5260 0.5816; neighbours 1 S at 1.47 Å, 1 Mg at 2.04 Å, 1 Na at 2.34 Å
O ×3 at 0.6526 0.5081 0.2524; neighbours 1 S at 1.46 Å, 1 Mg at 2.11 Å, 1 Na at 2.31 Å
O ×3 at 0.6481 0.1403 0.7518; neighbours 1 S at 1.45 Å, 1 Mg at 2.02 Å, 1 Na at 2.56 Å
Volume 471.8 Å³ per formula unit, formation energy -2.199 eV/atom

---

### Na6Mg7ZrS12O48
Space group P1 (No. 1), 222 atoms in the conventional cell
Cell: a = 8.619 Å, b = 14.965 Å, c = 21.804 Å, α = 90.08 °, β = 90.12 °, γ = 90.01 °
Na: neighbours 6 to 10 O at 2.28–3.04 Å
Mg: neighbours 6 O at 1.97–2.18 Å
Zr: neighbours 6 O at 2.03–2.10 Å
S: neighbours 4 O at 1.44–1.52 Å
O: neighbours 1 S at 1.44–1.52 Å, 0 to 1 Mg at 1.97–2.18 Å, 0 to 3 Na at 2.28–3.04 Å, 0 to 1 Zr at 2.03–2.10 Å
Volume 937.4 Å³ per formula unit, formation energy -2.200 eV/atom

---

### Na2Mg5Zr3S12O48
Space group P1 (No. 1), 210 atoms in the conventional cell
Cell: a = 8.665 Å, b = 15.007 Å, c = 22.029 Å, α = 89.99 °, β = 89.98 °, γ = 89.98 °
Na: neighbours 6 O at 2.30–2.67 Å
Mg: neighbours 6 O at 1.98–2.14 Å
Zr: neighbours 6 O at 1.99–2.13 Å
S: neighbours 4 O at 1.43–1.53 Å
O: neighbours 1 S at 1.43–1.53 Å, 0 to 1 Mg at 1.98–2.14 Å, 0 to 1 Zr at 1.99–2.13 Å, 0 to 1 Na at 2.30–2.67 Å
Volume 954.9 Å³ per formula unit, formation energy -2.201 eV/atom

---

### NaMg14SbO16
Space group P4mm (No. 99), 32 atoms in the conventional cell
Cell: a = 8.490 Å, c = 4.341 Å
Na ×1 at 0.5000 0.5000 0.9948; neighbours 6 O at 2.17–2.24 Å
Mg ×2 at 0.5000 0.0000 0.9983; neighbours 6 O at 2.01–2.18 Å
Mg ×4 at 0.5000 0.7448 0.4949; neighbours 6 O at 2.08–2.18 Å
Mg ×4 at 0.0000 0.7377 0.5048; neighbours 6 O at 2.02–2.26 Å
Mg ×4 at 0.7401 0.7401 0.9959; neighbours 6 O at 2.05–2.21 Å
Sb ×1 at 0.0000 0.0000 0.0307; neighbours 6 O at 1.91–2.43 Å
O ×4 at 0.7635 0.5000 0.9950; neighbours 5 Mg at 2.01–2.18 Å, 1 Na at 2.24 Å
O ×4 at 0.7419 0.0000 0.9913; neighbours 5 Mg at 2.05–2.23 Å, 1 Sb at 2.20 Å
O ×4 at 0.7525 0.7525 0.4939; neighbours 6 Mg at 2.11–2.18 Å
O ×1 at 0.5000 0.5000 0.4949; neighbours 4 Mg at 2.08 Å, 2 Na at 2.17 Å
O ×2 at 0.5000 0.0000 0.4949; neighbours 6 Mg at 2.02–2.18 Å
O ×1 at 0.0000 0.0000 0.5905; neighbours 2 Sb at 1.91–2.43 Å, 4 Mg at 2.26 Å
Volume 312.9 Å³ per formula unit, formation energy -2.827 eV/atom

---

### Na7MgSbO6
Space group R3 (No. 146), 45 atoms in the conventional cell
Cell: a = 6.535 Å, c = 21.933 Å
Na ×9 at 0.9954 0.5889 0.1163; neighbours 4 O at 2.24–2.39 Å
Na ×9 at 0.2476 0.9756 0.2030; neighbours 4 O at 2.28–2.38 Å
Na ×3 at 0.3333 0.6667 0.2678; neighbours 3 O at 2.36 Å
Mg ×3 at 0.6667 0.3333 0.2448; neighbours 3 O at 1.94 Å
Sb ×3 at 0.0000 0.0000 0.0506; neighbours 3 O at 1.93 Å
O ×9 at 0.9747 0.5920 0.2226; neighbours 1 Mg at 1.94 Å, 5 Na at 2.28–2.36 Å
O ×9 at 0.2550 0.9983 0.0946; neighbours 1 Sb at 1.93 Å, 4 Na at 2.24–2.39 Å
Volume 270.4 Å³ per formula unit, formation energy -1.677 eV/atom

---

### Na5MgSbO5
Space group P1 (No. 1), 12 atoms in the conventional cell
Cell: a = 5.723 Å, b = 5.984 Å, c = 6.253 Å, α = 88.32 °, β = 76.66 °, γ = 62.73 °
Na ×1 at 0.5954 0.5992 0.8675; neighbours 4 O at 2.26–2.48 Å
Na ×1 at 0.6090 0.6298 0.2991; neighbours 4 O at 2.44–2.74 Å
Na ×1 at 0.5262 0.0433 0.6124; neighbours 3 O at 2.31–2.42 Å
Na ×1 at 0.3190 0.2945 0.1278; neighbours 4 O at 2.34–2.52 Å
Na ×1 at 0.9990 0.1156 0.4848; neighbours 4 O at 2.30–2.37 Å
Mg ×1 at 0.1150 0.5893 0.6616; neighbours 2 O at 1.96–2.04 Å
Sb ×1 at 0.9642 0.9719 0.0053; neighbours 5 O at 1.93–2.10 Å
O ×1 at 0.7125 0.1833 0.8354; neighbours 1 Sb at 1.94 Å, 4 Na at 2.26–2.38 Å
O ×1 at 0.6999 0.1629 0.2759; neighbours 1 Sb at 1.95 Å, 4 Na at 2.30–2.60 Å
O ×1 at 0.2509 0.8290 0.7005; neighbours 1 Mg at 1.96 Å, 1 Sb at 2.10 Å, 4 Na at 2.29–2.74 Å
O ×1 at 0.2624 0.9317 0.1242; neighbours 1 Sb at 1.93 Å, 4 Na at 2.34–2.45 Å
O ×1 at 0.9484 0.6540 0.9937; neighbours 1 Sb at 1.95 Å, 1 Mg at 2.04 Å, 3 Na at 2.44–2.52 Å
Volume 184.5 Å³ per formula unit, formation energy -1.528 eV/atom

---

### NaMg6SbO8
Space group Pmm2 (No. 25), 16 atoms in the conventional cell
Cell: a = 4.158 Å, b = 8.383 Å, c = 5.000 Å
Na ×1 at 0.5000 0.5000 0.9751; neighbours 6 O at 2.12–2.69 Å
Mg ×1 at 0.0000 0.5000 0.4611; neighbours 5 O at 2.00–2.20 Å
Mg ×1 at 0.0000 0.0000 0.4693; neighbours 5 O at 2.04–2.12 Å
Mg ×2 at 0.5000 0.7400 0.4631; neighbours 5 O at 2.03–2.21 Å
Mg ×2 at 0.0000 0.7270 0.9683; neighbours 5 O at 1.96–2.34 Å
Sb ×1 at 0.5000 0.0000 0.9847; neighbours 5 O at 2.02–2.11 Å
O ×2 at 0.5000 0.7552 0.0542; neighbours 3 Mg at 2.05–2.14 Å, 1 Sb at 2.08 Å, 1 Na at 2.18 Å
O ×2 at 0.0000 0.7566 0.5577; neighbours 5 Mg at 2.07–2.20 Å
O ×1 at 0.5000 0.5000 0.5131; neighbours 4 Mg at 2.03–2.10 Å, 2 Na at 2.31–2.69 Å
O ×1 at 0.5000 0.0000 0.3893; neighbours 1 Sb at 2.02 Å, 4 Mg at 2.12–2.21 Å
O ×1 at 0.0000 0.5000 0.0603; neighbours 3 Mg at 1.96–2.00 Å, 2 Na at 2.12 Å
O ×1 at 0.0000 0.0000 0.0609; neighbours 3 Mg at 2.04–2.34 Å, 2 Sb at 2.11 Å
Volume 174.3 Å³ per formula unit, formation energy -2.537 eV/atom